Crystal structures (calculated, machine-learned potential, ±0.05 eV/atom)

### MnH30C6N6Se4
Space group C2/c (No. 15), 188 atoms in the conventional cell
Cell: a = 12.071 Å, b = 11.846 Å, c = 13.364 Å, β = 105.91 °
Mn ×4 at 0.5000 0.8351 0.7500; neighbours 6 N at 2.29–2.32 Å
H ×8 at 0.4467 0.0424 0.6432; neighbours 1 N at 1.02 Å
H ×8 at 0.4330 0.9423 0.5588; neighbours 1 N at 1.02 Å
H ×8 at 0.2434 0.8931 0.5854; neighbours 1 C at 1.09 Å
H ×8 at 0.2510 0.0227 0.5216; neighbours 1 C at 1.09 Å
H ×8 at 0.2584 0.0220 0.6554; neighbours 1 C at 1.09 Å
H ×8 at 0.2712 0.8110 0.7522; neighbours 1 N at 1.02 Å
H ×8 at 0.3223 0.9324 0.8039; neighbours 1 N at 1.02 Å
H ×8 at 0.2544 0.8183 0.9260; neighbours 1 C at 1.09 Å
H ×8 at 0.4044 0.8475 0.9694; neighbours 1 C at 1.09 Å
H ×8 at 0.3550 0.7153 0.9142; neighbours 1 C at 1.09 Å
H ×8 at 0.3345 0.7038 0.6186; neighbours 1 N at 1.02 Å
H ×8 at 0.4209 0.7467 0.5532; neighbours 1 N at 1.02 Å
H ×8 at 0.5561 0.5887 0.6541; neighbours 1 C at 1.09 Å
H ×8 at 0.9242 0.0375 0.6672; neighbours 1 C at 1.09 Å
H ×8 at 0.9434 0.0562 0.5420; neighbours 1 C at 1.09 Å
C ×8 at 0.3373 0.8055 0.9096; neighbours 3 H at 1.09 Å, 1 N at 1.47 Å
C ×8 at 0.4631 0.5915 0.6203; neighbours 3 H at 1.09 Å, 1 N at 1.47 Å
C ×8 at 0.2836 0.9764 0.5944; neighbours 3 H at 1.09 Å, 1 N at 1.47 Å
Se ×8 at 0.6404 0.1528 0.6402; neighbours 1 Se at 2.35 Å
Se ×8 at 0.5054 0.2855 0.6641; neighbours 2 Se at 2.34 Å
N ×8 at 0.3379 0.8479 0.8064; neighbours 2 H at 1.02 Å, 1 C at 1.47 Å, 1 Mn at 2.29 Å
N ×8 at 0.4198 0.7077 0.6211; neighbours 2 H at 1.02 Å, 1 C at 1.47 Å, 1 Mn at 2.30 Å
N ×8 at 0.4099 0.9651 0.6239; neighbours 2 H at 1.02 Å, 1 C at 1.47 Å, 1 Mn at 2.32 Å
Volume 459.4 Å³ per formula unit, formation energy -0.228 eV/atom

### MnSn4H24C8N2Se10
Space group I-4 (No. 82), 98 atoms in the conventional cell
Cell: a = 9.805 Å, c = 15.351 Å
Mn ×2 at 0.5000 0.5000 0.5000; neighbours 4 Se at 2.56 Å
Sn ×8 at 0.8130 0.5822 0.6574; neighbours 4 Se at 2.46–2.55 Å
H ×8 at 0.0595 0.2955 0.2642; neighbours 1 C at 1.09 Å
H ×8 at 0.1261 0.4098 0.3446; neighbours 1 C at 1.09 Å
H ×8 at 0.9500 0.3608 0.3481; neighbours 1 C at 1.09 Å
H ×8 at 0.1848 0.8920 0.5144; neighbours 1 C at 1.09 Å
H ×8 at 0.1512 0.0194 0.5954; neighbours 1 C at 1.09 Å
H ×8 at 0.0610 0.8613 0.5975; neighbours 1 C at 1.09 Å
C ×8 at 0.0370 0.3820 0.3062; neighbours 3 H at 1.09 Å, 1 N at 1.49 Å
C ×8 at 0.1077 0.9383 0.5560; neighbours 3 H at 1.09 Å, 1 N at 1.49 Å
Se ×8 at 0.3897 0.2817 0.2518; neighbours 2 Sn at 2.52–2.55 Å
Se ×4 at 0.0000 0.5000 0.5557; neighbours 2 Sn at 2.54 Å
Se ×8 at 0.6320 0.6944 0.5724; neighbours 1 Sn at 2.46 Å, 1 Mn at 2.56 Å
N ×2 at 0.0000 0.5000 0.2500; neighbours 4 C at 1.49 Å
N ×2 at 0.0000 0.0000 0.5000; neighbours 4 C at 1.49 Å
Volume 737.9 Å³ per formula unit, formation energy -0.263 eV/atom

### NaMnH3C3O6
Space group P2_13 (No. 198), 56 atoms in the conventional cell
Cell: a = 9.104 Å
Na ×4 at 0.8097 0.6903 0.3097; neighbours 6 O at 2.33–2.35 Å
Mn ×4 at 0.1291 0.8709 0.3709; neighbours 6 O at 2.18 Å
H ×12 at 0.2494 0.5380 0.3118; neighbours 1 C at 1.10 Å
C ×12 at 0.1366 0.5404 0.2683; neighbours 1 H at 1.10 Å, 2 O at 1.25 Å
O ×12 at 0.0918 0.4261 0.2056; neighbours 1 C at 1.26 Å, 1 Mn at 2.19 Å, 1 Na at 2.33 Å
O ×12 at 0.0646 0.6563 0.2852; neighbours 1 C at 1.25 Å, 1 Mn at 2.18 Å, 1 Na at 2.35 Å
Volume 188.7 Å³ per formula unit, formation energy -1.330 eV/atom

### Mn4H2C8O17
Space group Pnc2 (No. 30), 62 atoms in the conventional cell
Cell: a = 11.744 Å, b = 8.979 Å, c = 7.070 Å
Mn ×4 at 0.7956 0.1799 0.9924; neighbours 7 O at 2.14–2.35 Å
Mn ×4 at 0.2980 0.3181 0.5025; neighbours 7 O at 2.16–2.33 Å
H ×4 at 0.9986 0.4125 0.0142; neighbours 1 O at 0.97 Å
C ×4 at 0.7576 0.5027 0.8914; neighbours 2 O at 1.25 Å, 1 C at 1.54 Å
C ×4 at 0.2596 0.9955 0.6068; neighbours 2 O at 1.25 Å, 1 C at 1.54 Å
C ×4 at 0.5342 0.0737 0.0111; neighbours 2 O at 1.24–1.26 Å, 1 C at 1.55 Å
C ×4 at 0.0338 0.4261 0.4793; neighbours 2 O at 1.25 Å, 1 C at 1.55 Å
O ×4 at 0.7336 0.6246 0.8144; neighbours 1 C at 1.25 Å, 2 Mn at 2.22–2.29 Å
O ×4 at 0.2408 0.8719 0.6827; neighbours 1 C at 1.25 Å, 2 Mn at 2.23–2.28 Å
O ×4 at 0.6407 0.0566 0.0179; neighbours 1 C at 1.26 Å, 2 Mn at 2.14–2.26 Å
O ×4 at 0.1401 0.4404 0.4816; neighbours 1 C at 1.26 Å, 2 Mn at 2.16–2.28 Å
O ×4 at 0.7937 0.3872 0.8135; neighbours 1 C at 1.25 Å, 2 Mn at 2.25–2.35 Å
O ×4 at 0.2914 0.1132 0.6846; neighbours 1 C at 1.25 Å, 2 Mn at 2.25–2.33 Å
O ×4 at 0.4815 0.1933 0.0050; neighbours 1 C at 1.24 Å, 1 Mn at 2.16 Å
O ×4 at 0.9791 0.3072 0.4811; neighbours 1 C at 1.25 Å, 1 Mn at 2.16 Å
O ×2 at 0.0000 0.5000 0.0936; neighbours 2 H at 0.97 Å
Volume 372.8 Å³ per formula unit, formation energy -1.516 eV/atom

### MnH2C4PO4
Space group P2/c (No. 13), 72 atoms in the conventional cell
Cell: a = 8.857 Å, b = 9.536 Å, c = 12.593 Å, β = 112.12 °
Mn ×4 at 0.2504 0.7794 0.3717; neighbours 4 C at 1.82–1.85 Å, 2 P at 2.37 Å
Mn ×2 at 0.0000 0.3933 0.2500; neighbours 4 C at 1.82–1.85 Å, 2 P at 2.37 Å
P ×2 at 0.0000 0.8803 0.2500; neighbours 2 H at 1.41 Å, 2 Mn at 2.37 Å
P ×4 at 0.1095 0.5733 0.3873; neighbours 2 H at 1.41 Å, 2 Mn at 2.37 Å
H ×4 at 0.0420 0.9792 0.1829; neighbours 1 P at 1.41 Å
H ×4 at 0.2072 0.5075 0.4904; neighbours 1 P at 1.41 Å
H ×4 at 0.9869 0.6158 0.4265; neighbours 1 P at 1.41 Å
C ×4 at 0.2078 0.8494 0.4945; neighbours 1 O at 1.14 Å, 1 Mn at 1.85 Å
C ×4 at 0.3521 0.9425 0.3638; neighbours 1 O at 1.15 Å, 1 Mn at 1.82 Å
C ×4 at 0.4363 0.6972 0.4697; neighbours 1 O at 1.14 Å, 1 Mn at 1.82 Å
C ×4 at 0.2876 0.7200 0.2440; neighbours 1 O at 1.14 Å, 1 Mn at 1.85 Å
C ×4 at 0.1902 0.3932 0.2212; neighbours 1 O at 1.14 Å, 1 Mn at 1.85 Å
C ×4 at 0.9107 0.2644 0.1372; neighbours 1 O at 1.15 Å, 1 Mn at 1.82 Å
O ×4 at 0.1851 0.8951 0.5708; neighbours 1 C at 1.14 Å
O ×4 at 0.4177 0.0444 0.3587; neighbours 1 C at 1.15 Å
O ×4 at 0.5515 0.6459 0.5335; neighbours 1 C at 1.14 Å
O ×4 at 0.3188 0.6924 0.1663; neighbours 1 C at 1.14 Å
O ×4 at 0.3067 0.3870 0.2028; neighbours 1 C at 1.14 Å
O ×4 at 0.8542 0.1837 0.0657; neighbours 1 C at 1.15 Å
Volume 164.2 Å³ per formula unit, formation energy -0.667 eV/atom

### MnH12C4P2O8
Space group P-1 (No. 2), 108 atoms in the conventional cell
Cell: a = 9.605 Å, b = 10.414 Å, c = 10.499 Å, α = 88.80 °, β = 78.93 °, γ = 88.10 °
Mn ×2 at 0.8461 0.8459 0.0655; neighbours 5 O at 2.07–2.19 Å
Mn ×2 at 0.1241 0.6471 0.9502; neighbours 5 O at 2.05–2.23 Å
P ×2 at 0.7692 0.5905 0.2546; neighbours 4 O at 1.49–1.59 Å
P ×2 at 0.1505 0.9083 0.1405; neighbours 4 O at 1.49–1.58 Å
P ×2 at 0.2037 0.3931 0.1097; neighbours 4 O at 1.49–1.58 Å
P ×2 at 0.2731 0.8866 0.7477; neighbours 4 O at 1.49–1.60 Å
H ×2 at 0.8272 0.4754 0.5541; neighbours 1 C at 1.09 Å
H ×2 at 0.7637 0.3877 0.4331; neighbours 1 C at 1.09 Å
H ×2 at 0.9411 0.4393 0.4025; neighbours 1 C at 1.09 Å
H ×2 at 0.4068 0.5354 0.2877; neighbours 1 C at 1.09 Å
H ×2 at 0.4830 0.5849 0.4195; neighbours 1 C at 1.09 Å
H ×2 at 0.4900 0.6866 0.2797; neighbours 1 C at 1.09 Å
H ×2 at 0.1135 0.7866 0.4536; neighbours 1 C at 1.09 Å
H ×2 at 0.0093 0.7256 0.3457; neighbours 1 C at 1.09 Å
H ×2 at 0.1974 0.7141 0.3045; neighbours 1 C at 1.09 Å
H ×2 at 0.5163 0.8718 0.1188; neighbours 1 C at 1.08 Å
H ×2 at 0.4217 0.0211 0.1121; neighbours 1 C at 1.09 Å
H ×2 at 0.3947 0.9271 0.2575; neighbours 1 C at 1.09 Å
H ×2 at 0.1590 0.2702 0.4255; neighbours 1 C at 1.09 Å
H ×2 at 0.0639 0.2174 0.3057; neighbours 1 C at 1.09 Å
H ×2 at 0.2502 0.1900 0.2834; neighbours 1 C at 1.09 Å
H ×2 at 0.5587 0.2910 0.0270; neighbours 1 C at 1.08 Å
H ×2 at 0.4907 0.4439 0.0855; neighbours 1 C at 1.09 Å
H ×2 at 0.4718 0.3073 0.1913; neighbours 1 C at 1.09 Å
H ×2 at 0.5873 0.7878 0.5436; neighbours 1 C at 1.09 Å
H ×2 at 0.4443 0.6916 0.6205; neighbours 1 C at 1.09 Å
H ×2 at 0.4204 0.8040 0.4954; neighbours 1 C at 1.09 Å
H ×2 at 0.1206 0.0290 0.5026; neighbours 1 C at 1.09 Å
H ×2 at 0.2031 0.1059 0.6184; neighbours 1 C at 1.09 Å
H ×2 at 0.3075 0.0142 0.4909; neighbours 1 C at 1.09 Å
C ×2 at 0.8329 0.4635 0.4507; neighbours 3 H at 1.09 Å, 1 O at 1.44 Å
C ×2 at 0.4931 0.5874 0.3143; neighbours 3 H at 1.09 Å, 1 O at 1.43 Å
C ×2 at 0.1070 0.7726 0.3526; neighbours 3 H at 1.09 Å, 1 O at 1.44 Å
C ×2 at 0.4165 0.9236 0.1519; neighbours 3 H at 1.08 Å, 1 O at 1.44 Å
C ×2 at 0.1626 0.2559 0.3227; neighbours 3 H at 1.09 Å, 1 O at 1.44 Å
C ×2 at 0.4742 0.3411 0.0923; neighbours 3 H at 1.08 Å, 1 O at 1.44 Å
C ×2 at 0.4733 0.7854 0.5774; neighbours 3 H at 1.09 Å, 1 O at 1.43 Å
C ×2 at 0.2054 0.0219 0.5577; neighbours 3 H at 1.09 Å, 1 O at 1.44 Å
O ×2 at 0.7572 0.7301 0.2221; neighbours 1 P at 1.49 Å, 1 Mn at 2.08 Å
O ×2 at 0.8806 0.5086 0.1737; neighbours 1 P at 1.49 Å, 1 Mn at 2.11 Å
O ×2 at 0.7886 0.5850 0.4018; neighbours 1 C at 1.44 Å, 1 P at 1.59 Å
O ×2 at 0.6225 0.5238 0.2547; neighbours 1 C at 1.43 Å, 1 P at 1.59 Å
O ×2 at 0.0656 0.8150 0.0801; neighbours 1 P at 1.51 Å, 2 Mn at 2.16–2.23 Å
O ×2 at 0.1367 0.0467 0.1067; neighbours 1 P at 1.49 Å, 1 Mn at 2.09 Å
O ×2 at 0.1080 0.8985 0.2935; neighbours 1 C at 1.44 Å, 1 P at 1.58 Å
O ×2 at 0.3086 0.8543 0.1067; neighbours 1 C at 1.44 Å, 1 P at 1.58 Å
O ×2 at 0.2180 0.5326 0.0774; neighbours 1 P at 1.49 Å, 1 Mn at 2.08 Å
O ×2 at 0.0923 0.3200 0.0605; neighbours 1 P at 1.51 Å, 2 Mn at 2.12–2.19 Å
O ×2 at 0.1848 0.3812 0.2622; neighbours 1 C at 1.44 Å, 1 P at 1.58 Å
O ×2 at 0.3432 0.3114 0.0532; neighbours 1 C at 1.44 Å, 1 P at 1.58 Å
O ×2 at 0.2369 0.7572 0.8051; neighbours 1 P at 1.49 Å, 1 Mn at 2.05 Å
O ×2 at 0.2586 0.9992 0.8341; neighbours 1 P at 1.49 Å, 1 Mn at 2.07 Å
O ×2 at 0.4342 0.8837 0.6721; neighbours 1 C at 1.43 Å, 1 P at 1.60 Å
O ×2 at 0.1834 0.9070 0.6361; neighbours 1 C at 1.44 Å, 1 P at 1.59 Å
Volume 257.5 Å³ per formula unit, formation energy -1.053 eV/atom

### MnSnH16C6S3O11
Space group P2_1/c (No. 14), 152 atoms in the conventional cell
Cell: a = 9.706 Å, b = 10.423 Å, c = 15.809 Å, β = 96.29 °
Mn ×4 at 0.3966 0.7223 0.8012; neighbours 6 O at 2.14–2.22 Å
Sn ×4 at 0.8200 0.7472 0.5822; neighbours 3 O at 2.12–2.16 Å, 3 S at 2.43–2.46 Å
H ×4 at 0.2946 0.9724 0.8235; neighbours 1 O at 0.98 Å
H ×4 at 0.4537 0.9623 0.8542; neighbours 1 O at 0.99 Å
H ×4 at 0.5090 0.7694 0.9633; neighbours 1 O at 0.98 Å
H ×4 at 0.4045 0.6591 0.9789; neighbours 1 O at 0.98 Å
H ×4 at 0.1388 0.6771 0.8661; neighbours 1 O at 0.97 Å
H ×4 at 0.1089 0.7229 0.7729; neighbours 1 O at 0.98 Å
H ×4 at 0.5246 0.4933 0.7744; neighbours 1 O at 0.98 Å
H ×4 at 0.4779 0.4872 0.8651; neighbours 1 O at 0.97 Å
H ×4 at 0.3596 0.6571 0.6310; neighbours 1 O at 0.98 Å
H ×4 at 0.3274 0.8041 0.6318; neighbours 1 O at 0.97 Å
H ×4 at 0.8927 0.0061 0.3987; neighbours 1 C at 1.09 Å
H ×4 at 0.7848 0.9662 0.7692; neighbours 1 C at 1.09 Å
H ×4 at 0.8591 0.8392 0.8330; neighbours 1 C at 1.09 Å
H ×4 at 0.7674 0.3643 0.5215; neighbours 1 C at 1.09 Å
H ×4 at 0.8731 0.4584 0.4613; neighbours 1 C at 1.09 Å
H ×4 at 0.7795 0.8816 0.3594; neighbours 1 C at 1.09 Å
C ×4 at 0.8187 0.8665 0.7684; neighbours 2 H at 1.09 Å, 1 C at 1.52 Å, 1 S at 1.81 Å
C ×4 at 0.6900 0.7874 0.7423; neighbours 2 O at 1.24–1.28 Å, 1 C at 1.52 Å
C ×4 at 0.8018 0.4617 0.5101; neighbours 2 H at 1.09 Å, 1 C at 1.52 Å, 1 S at 1.82 Å
C ×4 at 0.6756 0.5374 0.4739; neighbours 2 O at 1.24–1.28 Å, 1 C at 1.52 Å
C ×4 at 0.8352 0.9227 0.4168; neighbours 2 H at 1.09 Å, 1 C at 1.51 Å, 1 S at 1.81 Å
C ×4 at 0.7249 0.9696 0.4700; neighbours 2 O at 1.25–1.28 Å, 1 C at 1.51 Å
S ×4 at 0.9564 0.8542 0.7000; neighbours 1 C at 1.81 Å, 1 Sn at 2.43 Å
S ×4 at 0.8911 0.5241 0.6086; neighbours 1 C at 1.82 Å, 1 Sn at 2.45 Å
S ×4 at 0.9574 0.8064 0.4666; neighbours 1 C at 1.81 Å, 1 Sn at 2.46 Å
O ×4 at 0.6668 0.7399 0.6678; neighbours 1 C at 1.28 Å, 1 Sn at 2.12 Å
O ×4 at 0.6094 0.7728 0.7976; neighbours 1 C at 1.24 Å, 1 Mn at 2.14 Å
O ×4 at 0.6598 0.6528 0.4993; neighbours 1 C at 1.28 Å, 1 Sn at 2.16 Å
O ×4 at 0.5929 0.4842 0.4196; neighbours 1 C at 1.24 Å
O ×4 at 0.7024 0.9118 0.5383; neighbours 1 C at 1.28 Å, 1 Sn at 2.13 Å
O ×4 at 0.6554 0.0649 0.4431; neighbours 1 C at 1.25 Å
O ×4 at 0.3814 0.9349 0.8090; neighbours 2 H at 0.98 Å, 1 Mn at 2.22 Å
O ×4 at 0.4243 0.7264 0.9387; neighbours 2 H at 0.98 Å, 1 Mn at 2.16 Å
O ×4 at 0.1791 0.6817 0.8129; neighbours 2 H at 0.97 Å, 1 Mn at 2.18 Å
O ×4 at 0.4522 0.5210 0.8086; neighbours 2 H at 0.97 Å, 1 Mn at 2.17 Å
O ×4 at 0.3276 0.7263 0.6660; neighbours 2 H at 0.97 Å, 1 Mn at 2.17 Å
Volume 397.4 Å³ per formula unit, formation energy -0.905 eV/atom

### Zn3Mn4H10C2O16
Space group C2/c (No. 15), 140 atoms in the conventional cell
Cell: a = 15.127 Å, b = 5.513 Å, c = 16.364 Å, β = 95.21 °
Mn ×8 at 0.2818 0.7498 0.4095; neighbours 6 O at 2.16–2.27 Å
Mn ×8 at 0.1959 0.7587 0.1845; neighbours 6 O at 2.13–2.31 Å
Zn ×8 at 0.3642 0.7448 0.0386; neighbours 4 O at 1.95–2.00 Å
Zn ×4 at 0.5000 0.2872 0.2500; neighbours 4 O at 1.90–1.98 Å
H ×8 at 0.4025 0.6305 0.2803; neighbours 1 O at 0.97 Å
H ×8 at 0.3370 0.5344 0.1643; neighbours 1 O at 0.99 Å
H ×8 at 0.0801 0.9932 0.0706; neighbours 1 O at 0.97 Å
H ×8 at 0.1215 0.6650 0.4479; neighbours 1 O at 0.97 Å
H ×8 at 0.1625 0.5364 0.3149; neighbours 1 O at 0.97 Å
C ×8 at 0.0228 0.4176 0.1279; neighbours 3 O at 1.28 Å
O ×8 at 0.2946 0.5773 0.1168; neighbours 1 H at 0.99 Å, 1 Zn at 1.96 Å, 2 Mn at 2.17–2.18 Å
O ×8 at 0.1387 0.9244 0.0664; neighbours 1 H at 0.97 Å, 1 Zn at 1.95 Å, 2 Mn at 2.18–2.24 Å
O ×8 at 0.0315 0.5719 0.3452; neighbours 1 C at 1.29 Å, 1 Zn at 1.98 Å
O ×8 at 0.4932 0.7507 0.0781; neighbours 1 C at 1.28 Å, 1 Zn at 2.00 Å
O ×8 at 0.2214 0.5747 0.3001; neighbours 1 H at 0.97 Å, 3 Mn at 2.15–2.16 Å
O ×8 at 0.3938 0.9264 0.3481; neighbours 1 C at 1.29 Å, 2 Mn at 2.27–2.31 Å
O ×8 at 0.3267 0.9142 0.5254; neighbours 1 H at 0.97 Å, 1 Zn at 1.97 Å, 2 Mn at 2.16–2.23 Å
O ×8 at 0.1053 0.9744 0.2461; neighbours 1 H at 0.97 Å, 1 Zn at 1.90 Å, 1 Mn at 2.13 Å
Volume 339.8 Å³ per formula unit, formation energy -1.577 eV/atom